Crystal structures (computed, from a machine-learned potential, ±5 kJ/mol per atom)

Tl6SeI4
Space group P4/mnc (No. 128), 22 atoms in the conventional cell
Cell: a = 9.039 Å, c = 9.602 Å
Tl ×8 at 0.6817 0.8875 0.5000
Tl ×4 at 0.0000 0.0000 0.8062
Se ×2 at 0.0000 0.0000 0.5000
I ×8 at 0.1619 0.3381 0.7500
Volume 392.3 Å³ per formula unit, formation energy -594 kJ/mol
Same arrangement of atoms: Tl6SI4

YAg3
Space group I4/mmm (No. 139), 8 atoms in the conventional cell
Cell: a = 4.412 Å, c = 8.080 Å
Y ×2 at 0.5000 0.5000 0.5000
Ag ×4 at 0.0000 0.5000 0.2500
Ag ×2 at 0.5000 0.5000 0.0000
Volume 78.7 Å³ per formula unit, formation energy -75 kJ/mol

Na5Mg2Sc2P3S3O24
Space group P1 (No. 1), 117 atoms in the conventional cell
Cell: a = 8.795 Å, b = 8.814 Å, c = 21.772 Å, α = 89.76 °, β = 89.84 °, γ = 60.16 °
Na: neighbours 6 to 10 O at 2.25–3.04 Å
Mg: neighbours 6 O at 1.94–2.31 Å
Sc: neighbours 6 O at 1.96–2.20 Å
P: neighbours 4 O at 1.50–1.57 Å
S: neighbours 4 O at 1.44–1.49 Å
O: neighbours 0 to 1 P at 1.50–1.57 Å, 0 to 1 Mg at 1.94–2.31 Å, 0 to 1 S at 1.44–1.49 Å, 0 to 3 Na at 2.25–3.04 Å, 0 to 1 Sc at 1.96–2.20 Å
Volume 488.0 Å³ per formula unit, formation energy -9742 kJ/mol

TmAgTe2
Space group P-3m1 (No. 164), 4 atoms in the conventional cell
Cell: a = 4.291 Å, c = 6.912 Å
Tm ×1 at 0.0000 0.0000 0.0000
Ag ×1 at 0.0000 0.0000 0.5000
Te ×2 at 0.6667 0.3333 0.7477
Volume 110.2 Å³ per formula unit, formation energy -409 kJ/mol
Same arrangement of atoms: LuCuTe2, ErCuTe2, TmCuTe2, HoCuTe2

ReC2
Space group P-6m2 (No. 187), 3 atoms in the conventional cell
Cell: a = 2.854 Å, c = 4.038 Å
Re ×1 at 0.6667 0.3333 0.0000
C ×2 at 0.0000 0.0000 0.3289
Volume 28.5 Å³ per formula unit, formation energy 145 kJ/mol

LiNbP4O13
Space group P-1 (No. 2), 76 atoms in the conventional cell
Cell: a = 7.818 Å, b = 10.274 Å, c = 14.365 Å, α = 69.10 °, β = 80.68 °, γ = 81.01 °
Li ×2 at 0.0986 0.2333 0.0035
Li ×2 at 0.9958 0.2466 0.5024
Nb ×2 at 0.5737 0.3282 0.2505
Nb ×2 at 0.5784 0.8233 0.2546
P ×2 at 0.0589 0.5280 0.8255
P ×2 at 0.5995 0.3426 0.8600
P ×2 at 0.8240 0.7474 0.7096
P ×2 at 0.1781 0.7537 0.2866
P ×2 at 0.7539 0.0026 0.3590
P ×2 at 0.0572 0.0256 0.8304
P ×2 at 0.2517 0.5031 0.6364
P ×2 at 0.6065 0.8493 0.8544
O ×2 at 0.6658 0.1514 0.3472
O ×2 at 0.0414 0.4108 0.9186
O ×2 at 0.1054 0.4787 0.7315
O ×2 at 0.3917 0.5724 0.6625
O ×2 at 0.4706 0.7697 0.8343
O ×2 at 0.0294 0.2172 0.3677
O ×2 at 0.0360 0.9118 0.9253
O ×2 at 0.3307 0.3514 0.6485
O ×2 at 0.3377 0.7944 0.3161
O ×2 at 0.8749 0.1148 0.8080
O ×2 at 0.7474 0.3610 0.7626
O ×2 at 0.0319 0.7167 0.3643
O ×2 at 0.6162 0.9247 0.3385
O ×2 at 0.2505 0.1335 0.2443
O ×2 at 0.1882 0.1294 0.8183
O ×2 at 0.1795 0.5837 0.5429
O ×2 at 0.4769 0.0012 0.1607
O ×2 at 0.5429 0.7243 0.1690
O ×2 at 0.1907 0.6302 0.8154
O ×2 at 0.3075 0.2210 0.0552
O ×2 at 0.1227 0.3803 0.1929
O ×2 at 0.3345 0.2966 0.3173
O ×2 at 0.8351 0.9260 0.4502
O ×2 at 0.8922 0.0303 0.2603
O ×2 at 0.5241 0.4959 0.8424
O ×2 at 0.6704 0.2635 0.9532
Volume 264.4 Å³ per formula unit, formation energy -4565 kJ/mol